Relaxed crystal structures (computed, ±0.05 eV per atom)

Tl2PbZrS4
Space group C2/c (No. 15), 32 atoms in the conventional cell
Cell: a = 15.334 Å, b = 8.184 Å, c = 6.736 Å, β = 109.08 °
Zr ×4 at 0.0000 0.1223 0.7500
Tl ×8 at 0.2502 0.8734 0.7662
Pb ×4 at 0.0000 0.6236 0.7500
S ×8 at 0.4025 0.6037 0.9980
S ×8 at 0.3926 0.8399 0.5353
Volume 199.7 Å³ per formula unit, formation energy −7.59 eV per formula unit

---

GdH6C4NO9
Space group P2/c (No. 13), 42 atoms in the conventional cell
Cell: a = 8.012 Å, b = 6.057 Å, c = 12.066 Å, β = 131.11 °
Gd ×2 at 0.5000 0.6198 0.2500
H ×4 at 0.9541 0.9155 0.2964
H ×4 at 0.3900 0.1031 0.1681
H ×4 at 0.1318 0.8910 0.8312
C ×4 at 0.5826 0.4054 0.0478
C ×4 at 0.9674 0.6113 0.0136
N ×2 at 0.0000 0.0119 0.2500
O ×4 at 0.6721 0.4032 0.1801
O ×4 at 0.1212 0.7385 0.1085
O ×4 at 0.2347 0.3529 0.0607
O ×4 at 0.6160 0.2682 0.9862
O ×2 at 0.5000 0.0077 0.2500
Volume 220.6 Å³ per formula unit, formation energy −30.09 eV per formula unit

---

Li2FeN
Space group P6/mmm (No. 191), 4 atoms in the conventional cell
Cell: a = 3.658 Å, c = 3.738 Å
Li ×2 at 0.3333 0.6667 0.0000
Fe ×1 at 0.0000 0.0000 0.5000
N ×1 at 0.0000 0.0000 0.0000
Volume 43.3 Å³ per formula unit, formation energy −1.07 eV per formula unit
Same arrangement of atoms: Li2MnN

Relaxed crystal structure (±0.7 kcal/mol per atom)

### TlPbPS4
Space group Pnma (No. 62), 28 atoms in the conventional cell
Cell: a = 12.295 Å, b = 6.534 Å, c = 8.556 Å
Tl ×4 at 0.8931 0.7500 0.6265; neighbours 8 S at 3.18–3.37 Å
P ×4 at 0.8468 0.2500 0.8748; neighbours 4 S at 2.04 Å
Pb ×4 at 0.1300 0.2500 0.8897; neighbours 8 S at 2.84–3.37 Å
S ×4 at 0.9481 0.2500 0.6857; neighbours 1 P at 2.04 Å, 1 Pb at 2.84 Å, 3 Tl at 3.31–3.37 Å
S ×4 at 0.9326 0.2500 0.0797; neighbours 1 P at 2.05 Å, 3 Pb at 2.92–3.37 Å, 1 Tl at 3.30 Å
S ×8 at 0.7471 0.0008 0.8653; neighbours 1 P at 2.04 Å, 2 Pb at 3.06–3.08 Å, 2 Tl at 3.18–3.26 Å
Volume 171.8 Å³ per formula unit, formation energy -75 kcal/mol

TlAgPbAs2S5 polymorphs (±6 kJ/mol)

a) P1, 236.4 Å³ per formula unit, relative energy 22.1 kJ/mol; a = 7.876 Å, b = 8.083 Å, c = 40.679 Å, α = 91.9 °, β = 92.6 °, γ = 113.8 °
   Tl: 6 to 8 S at 2.91–3.62 Å
   Ag: 4 S at 2.48–3.01 Å
   As: 3 S at 2.20–2.33 Å
   Pb: 4 to 8 S at 2.72–3.42 Å
   S: 1 to 2 As at 2.20–2.33 Å, 0 to 3 Pb at 2.72–3.42 Å, 0 to 3 Tl at 2.91–3.62 Å, 0 to 2 Ag at 2.48–3.01 Å
b) P-1, 234.2 Å³ per formula unit, relative energy 0.0 kJ/mol; a = 7.737 Å, b = 8.008 Å, c = 9.157 Å, α = 64.8 °, β = 75.0 °, γ = 66.6 °
   Tl: 7 S at 2.98–3.62 Å
   Ag: 4 S at 2.50–2.86 Å
   As: 3 S at 2.23–2.31 Å
   Pb: 8 S at 2.78–3.28 Å
   S: 1 to 2 As at 2.23–2.31 Å, 0 to 2 Ag at 2.50–2.86 Å, 1 to 2 Tl at 2.98–3.62 Å, 1 to 2 Pb at 2.78–3.28 Å

Tl4PbSe3 polymorphs (±1.2 kcal/mol)

1) P4/ncc, 222.6 Å³ per formula unit, energy above the lowest 0.0 kcal/mol
   Tl: 5 Se at 2.98–3.71 Å
   Pb: 6 Se at 2.82–3.48 Å
   Se: 2 Pb at 2.82–3.48 Å, 8 Tl at 3.15–3.71 Å
   Se: 6 Tl at 2.98–3.46 Å, 2 Pb at 3.16 Å

2) I4cm, 221.8 Å³ per formula unit, energy above the lowest 0.8 kcal/mol
   Tl: 5 Se at 3.00–3.35 Å
   Tl: 5 Se at 2.95–3.48 Å
   Pb: 6 Se at 2.83–3.48 Å
   Se: 2 Pb at 2.83–3.48 Å, 8 Tl at 3.35–3.48 Å
   Se: 6 Tl at 2.95–3.28 Å, 2 Pb at 3.14 Å

Isostructural Rb2TlTF6, T = Sc, Cr, Fe, Co, Ni and Cu, Fm-3m (No. 225) (±0.03 eV per atom)

| compound | a (Å) | T–F distance (Å) | energy of formation (eV per formula unit) |
| --- | --- | --- | --- |
| Rb2TlScF6 | 9.206 | 2.00 | -32.61 |
| Rb2TlCrF6 | 8.978 | 1.90 | -27.96 |
| Rb2TlFeF6 | 9.022 | 1.93 | -26.23 |
| Rb2TlCoF6 | 8.806 | 1.84 | -24.29 |
| Rb2TlNiF6 | 8.627 | 1.99 | -23.90 |
| Rb2TlCuF6 | 8.614 | 2.02 | -22.69 |

RbTlF3 polymorphs (±7 meV/atom)

a) Fm-3m, 104.1 Å³ per formula unit, relative energy 44 meV/atom; a = 9.408 Å
   Rb: 12 F at 3.33 Å
   Tl: 6 F at 2.13–2.57 Å
   F: 2 Tl at 2.13–2.57 Å, 4 Rb at 3.33 Å

b) Pc, 99.6 Å³ per formula unit, relative energy 0 meV/atom; a = 9.229 Å, b = 6.384 Å, c = 13.523 Å, β = 90.3 °
   Rb: 6 to 9 F at 2.74–3.62 Å
   Tl: 6 F at 2.14–2.80 Å
   F: 2 Tl at 2.14–2.80 Å, 2 to 3 Rb at 2.74–3.62 Å

c) Cm, 97.5 Å³ per formula unit, relative energy 158 meV/atom; a = 6.520 Å, b = 6.501 Å, c = 4.602 Å, β = 90.2 °
   Rb: 12 F at 3.16–3.36 Å
   Tl: 6 F at 2.30 Å
   F: 2 Tl at 2.30 Å, 4 Rb at 3.16–3.36 Å

d) P1, 97.5 Å³ per formula unit, relative energy 158 meV/atom; a = 4.602 Å, b = 4.603 Å, c = 4.604 Å, α = 89.9 °, β = 89.8 °, γ = 90.0 °
   Rb: 12 F at 3.17–3.35 Å
   Tl: 6 F at 2.30 Å
   F: 2 Tl at 2.30 Å, 4 Rb at 3.17–3.35 Å

Relaxed crystal structures (±0.05 eV per atom)

### Rb3TlO3
Space group P2_1/c (No. 14), 28 atoms in the conventional cell
Cell: a = 7.754 Å, b = 7.086 Å, c = 11.382 Å, β = 93.51 °
Rb ×4; neighbours 6 O at 2.81–3.69 Å
Rb ×4; neighbours 5 O at 2.73–3.58 Å
Rb ×4; neighbours 5 O at 2.68–3.19 Å
Tl ×4; neighbours 4 O at 2.10–2.22 Å
O ×4; neighbours 1 Tl at 2.10 Å, 6 Rb at 2.68–3.69 Å
O ×4; neighbours 2 Tl at 2.22 Å, 4 Rb at 2.78–3.20 Å
O ×4; neighbours 1 Tl at 2.11 Å, 6 Rb at 2.73–3.19 Å
Volume 156.1 Å³ per formula unit, formation energy -8.95 eV per formula unit

### HoPtAl
Space group Pnma (No. 62), 12 atoms in the conventional cell
Cell: a = 6.842 Å, b = 4.348 Å, c = 7.674 Å
Ho ×4; neighbours 6 Pt at 2.85–3.72 Å, 6 Al at 3.05–3.25 Å, 6 Ho at 3.57–4.35 Å
Al ×4; neighbours 4 Pt at 2.59–2.63 Å, 6 Ho at 3.05–3.25 Å
Pt ×4; neighbours 4 Al at 2.59–2.63 Å, 6 Ho at 2.85–3.72 Å
Volume 57.1 Å³ per formula unit, formation energy -3.55 eV per formula unit

### SbOF
Space group Pnma (No. 62), 12 atoms in the conventional cell
Cell: a = 8.845 Å, b = 4.069 Å, c = 5.387 Å
Sb ×4; neighbours 1 F at 1.95 Å, 3 O at 1.99–2.15 Å
O ×4; neighbours 3 Sb at 1.99–2.15 Å
F ×4; neighbours 1 Sb at 1.95 Å
Volume 48.5 Å³ per formula unit, formation energy -5.75 eV per formula unit

### Na2Sb4O11
Space group C2/m (No. 12), 68 atoms in the conventional cell
Cell: a = 19.559 Å, b = 7.498 Å, c = 7.149 Å, β = 95.65 °
Na ×4; neighbours 5 O at 2.38–3.01 Å
Na ×4; neighbours 5 O at 2.38–2.69 Å
Sb ×4; neighbours 6 O at 1.91–2.13 Å
Sb ×4; neighbours 6 O at 1.93–2.06 Å
Sb ×8; neighbours 6 O at 1.92–2.02 Å
O ×4; neighbours 3 Sb at 1.97–2.13 Å
O ×8; neighbours 2 Sb at 1.97–1.99 Å, 1 Na at 2.92 Å
O ×4; neighbours 2 Sb at 1.91–1.95 Å, 1 Na at 2.61 Å
O ×8; neighbours 2 Sb at 1.93–1.95 Å, 2 Na at 2.69–3.01 Å
O ×4; neighbours 3 Sb at 2.00–2.02 Å
O ×4; neighbours 2 Sb at 1.92 Å, 1 Na at 2.38 Å
O ×8; neighbours 2 Sb at 1.96–1.98 Å, 1 Na at 2.38 Å
O ×4; neighbours 2 Sb at 1.97 Å
Volume 260.8 Å³ per formula unit, formation energy -28.27 eV per formula unit

Relaxed crystal structures (±1.2 kcal/mol per atom)

Rb2TlNbF6
Space group P-1 (No. 2), 10 atoms in the conventional cell
Cell: a = 6.331 Å, b = 6.359 Å, c = 6.553 Å, α = 90.43 °, β = 117.65 °, γ = 119.29 °
Rb ×2 at 0.5024 0.2545 0.7683; neighbours 9 F at 2.80–3.63 Å
Nb ×1 at 0.0000 0.0000 0.0000; neighbours 6 F at 2.06–2.13 Å
Tl ×1 at 0.0000 0.5000 0.5000; neighbours 6 F at 2.65–2.75 Å
F ×2 at 0.0750 0.8968 0.3108; neighbours 1 Nb at 2.06 Å, 1 Tl at 2.75 Å, 3 Rb at 2.80–3.49 Å
F ×2 at 0.5521 0.7255 0.8324; neighbours 1 Nb at 2.13 Å, 1 Tl at 2.65 Å, 3 Rb at 2.80–3.54 Å
F ×2 at 0.9880 0.2832 0.1365; neighbours 1 Nb at 2.06 Å, 1 Tl at 2.69 Å, 3 Rb at 2.80–3.63 Å
Volume 194.2 Å³ per formula unit, formation energy -625 kcal/mol

Li2Mn2OF4
Space group Pm (No. 6), 36 atoms in the conventional cell
Cell: a = 8.655 Å, b = 3.499 Å, c = 14.936 Å, β = 97.59 °
Li ×1 at 0.1723 0.0000 0.0173; neighbours 4 F at 1.82–1.95 Å
Li ×1 at 0.4014 0.5000 0.9510; neighbours 4 F at 1.86–1.90 Å
Li ×1 at 0.5489 0.0000 0.5673; neighbours 3 F at 1.88–1.90 Å, 1 O at 1.96 Å
Li ×1 at 0.2098 0.0000 0.5011; neighbours 4 F at 1.83–1.92 Å
Li ×1 at 0.8001 0.5000 0.5020; neighbours 4 F at 1.81–1.89 Å
Li ×1 at 0.4618 0.5000 0.4289; neighbours 3 F at 1.91–2.00 Å, 1 O at 1.99 Å
Li ×1 at 0.5720 0.0000 0.0470; neighbours 4 F at 1.85–1.88 Å
Li ×1 at 0.8006 0.5000 0.9808; neighbours 4 F at 1.82–1.94 Å
Mn ×1 at 0.3778 0.0000 0.7501; neighbours 1 O at 1.98 Å, 4 F at 2.06–2.25 Å
Mn ×1 at 0.9945 0.0000 0.6503; neighbours 3 F at 2.01–2.45 Å, 2 O at 2.02 Å
Mn ×1 at 0.0284 0.5000 0.8326; neighbours 4 F at 2.02–2.10 Å, 1 O at 2.07 Å
Mn ×1 at 0.6920 0.5000 0.7212; neighbours 3 O at 2.01–2.09 Å, 1 F at 2.15 Å
Mn ×1 at 0.3357 0.0000 0.2606; neighbours 2 O at 1.99 Å, 2 F at 2.09–2.19 Å
Mn ×1 at 0.9394 0.0000 0.1627; neighbours 2 F at 2.02–2.09 Å, 2 O at 2.03 Å
Mn ×1 at 0.9967 0.5000 0.3480; neighbours 4 F at 2.01–2.11 Å, 1 O at 2.06 Å
Mn ×1 at 0.6487 0.5000 0.2480; neighbours 2 O at 2.05–2.12 Å, 3 F at 2.09–2.11 Å
O ×1 at 0.9250 0.5000 0.6992; neighbours 4 Mn at 2.02–2.09 Å
O ×1 at 0.5782 0.0000 0.6993; neighbours 1 Li at 1.96 Å, 3 Mn at 1.98–2.01 Å
O ×1 at 0.8810 0.5000 0.2182; neighbours 4 Mn at 2.03–2.12 Å
O ×1 at 0.4363 0.5000 0.2942; neighbours 3 Mn at 1.99–2.05 Å, 1 Li at 1.99 Å
F ×1 at 0.1160 0.5000 0.9647; neighbours 2 Li at 1.95 Å, 1 Mn at 2.02 Å
F ×1 at 0.3696 0.0000 0.9868; neighbours 4 Li at 1.82–1.86 Å
F ×1 at 0.3917 0.5000 0.8233; neighbours 1 Li at 1.90 Å, 2 Mn at 2.06 Å
F ×1 at 0.8020 0.5000 0.8589; neighbours 1 Li at 1.82 Å, 2 Mn at 2.05–2.15 Å
F ×1 at 0.2257 0.0000 0.6294; neighbours 1 Li at 1.90 Å, 2 Mn at 2.07–2.09 Å
F ×1 at 0.1449 0.0000 0.8014; neighbours 4 Mn at 2.10–2.45 Å
F ×1 at 0.6125 0.5000 0.5428; neighbours 4 Li at 1.81–2.00 Å
F ×1 at 0.1270 0.5000 0.4699; neighbours 2 Li at 1.92 Å, 1 Mn at 2.01 Å
F ×1 at 0.8796 0.0000 0.5239; neighbours 2 Li at 1.89 Å, 1 Mn at 2.01 Å
F ×1 at 0.4006 0.0000 0.4613; neighbours 4 Li at 1.83–1.91 Å
F ×1 at 0.7721 0.5000 0.3793; neighbours 1 Li at 1.82 Å, 2 Mn at 2.06–2.11 Å
F ×1 at 0.1737 0.0000 0.1433; neighbours 1 Li at 1.88 Å, 2 Mn at 2.09 Å
F ×1 at 0.5954 0.0000 0.1737; neighbours 1 Li at 1.88 Å, 2 Mn at 2.09 Å
F ×1 at 0.1164 0.0000 0.3186; neighbours 3 Mn at 2.11–2.19 Å
F ×1 at 0.6062 0.5000 0.0143; neighbours 4 Li at 1.82–1.90 Å
F ×1 at 0.8661 0.0000 0.0284; neighbours 2 Li at 1.94 Å, 1 Mn at 2.02 Å
Volume 112.1 Å³ per formula unit, formation energy -576 kcal/mol

TaNiAs
Space group Pnma (No. 62), 12 atoms in the conventional cell
Cell: a = 6.264 Å, b = 3.657 Å, c = 7.307 Å
Ta ×4 at 0.0188 0.2500 0.8377; neighbours 5 As at 2.67–2.70 Å, 6 Ni at 2.80–3.14 Å, 6 Ta at 3.00–3.66 Å
Ni ×4 at 0.1591 0.2500 0.4257; neighbours 4 As at 2.35 Å, 6 Ta at 2.80–3.14 Å, 2 Ni at 2.91 Å
As ×4 at 0.2877 0.2500 0.1222; neighbours 4 Ni at 2.35 Å, 5 Ta at 2.67–2.70 Å
Volume 41.8 Å³ per formula unit, formation energy -37 kcal/mol

La2CuAuAl6
Space group P4mm (No. 99), 10 atoms in the conventional cell
Cell: a = 4.314 Å, c = 10.720 Å
La ×1 at 0.5000 0.5000 0.9971; neighbours 12 Al at 3.20–3.42 Å, 4 Cu at 3.37 Å, 1 Au at 3.95 Å, 4 La at 4.31 Å
La ×1 at 0.0000 0.0000 0.4915; neighbours 12 Al at 3.22–3.54 Å, 4 Au at 3.39 Å, 1 Cu at 3.86 Å, 4 La at 4.31 Å
Al ×2 at 0.0000 0.5000 0.2444; neighbours 2 Cu at 2.47 Å, 2 Al at 2.70 Å, 4 La at 3.42 Å
Al ×2 at 0.5000 0.0000 0.7531; neighbours 2 Au at 2.54 Å, 2 Al at 2.71 Å, 4 La at 3.39–3.54 Å
Al ×1 at 0.5000 0.5000 0.3961; neighbours 1 Au at 2.49 Å, 4 Al at 2.70 Å, 4 La at 3.22 Å
Al ×1 at 0.0000 0.0000 0.9064; neighbours 1 Cu at 2.41 Å, 4 Al at 2.71 Å, 4 La at 3.20 Å
Cu ×1 at 0.0000 0.0000 0.1314; neighbours 5 Al at 2.41–2.47 Å, 5 La at 3.37–3.86 Å
Au ×1 at 0.5000 0.5000 0.6286; neighbours 5 Al at 2.49–2.54 Å, 5 La at 3.39–3.95 Å
Volume 199.5 Å³ per formula unit, formation energy -139 kcal/mol

PrPt2In2
Space group P2_1/m (No. 11), 20 atoms in the conventional cell
Cell: a = 10.105 Å, b = 4.439 Å, c = 10.150 Å, β = 116.86 °
Pr ×2 at 0.9521 0.2500 0.2111; neighbours 7 Pt at 2.97–3.16 Å, 8 In at 3.31–3.67 Å, 3 Pr at 4.01–4.44 Å
Pr ×2 at 0.5971 0.2500 0.2891; neighbours 7 Pt at 2.88–4.07 Å, 9 In at 3.26–3.49 Å, 3 Pr at 4.01–4.44 Å
In ×2 at 0.3544 0.2500 0.4482; neighbours 5 Pt at 2.75–2.91 Å, 4 In at 3.14–3.45 Å, 4 Pr at 3.33–3.67 Å
In ×2 at 0.1187 0.2500 0.5762; neighbours 4 Pt at 2.69–2.86 Å, 3 In at 3.12–3.19 Å, 5 Pr at 3.31–3.39 Å
In ×2 at 0.2265 0.2500 0.1030; neighbours 6 Pt at 2.72–2.89 Å, 3 In at 3.10–3.14 Å, 4 Pr at 3.35–3.63 Å
In ×2 at 0.5952 0.2500 0.9591; neighbours 4 Pt at 2.73–2.76 Å, 4 In at 3.10–3.28 Å, 4 Pr at 3.26–3.35 Å
Pt ×2 at 0.6269 0.2500 0.7024; neighbours 6 In at 2.75–2.89 Å, 2 Pt at 2.81–2.95 Å, 3 Pr at 3.20–4.07 Å
Pt ×2 at 0.8427 0.2500 0.5805; neighbours 5 In at 2.81–2.91 Å, 3 Pr at 2.88–3.12 Å, 2 Pt at 2.95 Å
Pt ×2 at 0.2957 0.2500 0.8694; neighbours 5 In at 2.69–2.76 Å, 5 Pr at 3.16–3.96 Å
Pt ×2 at 0.9305 0.2500 0.8995; neighbours 3 In at 2.72–2.76 Å, 4 Pt at 2.81–2.95 Å, 3 Pr at 2.97–3.07 Å
Volume 101.6 Å³ per formula unit, formation energy -103 kcal/mol

Nd2Pd2In
Space group P4/mbm (No. 127), 10 atoms in the conventional cell
Cell: a = 7.710 Å, c = 3.833 Å
Nd ×4 at 0.3249 0.8249 0.5000; neighbours 6 Pd at 2.87–3.05 Å, 4 In at 3.43 Å, 7 Nd at 3.82–4.02 Å
In ×2 at 0.0000 0.0000 0.0000; neighbours 4 Pd at 3.03 Å, 8 Nd at 3.43 Å
Pd ×4 at 0.3716 0.1284 0.0000; neighbours 1 Pd at 2.80 Å, 6 Nd at 2.87–3.05 Å, 2 In at 3.03 Å
Volume 113.9 Å³ per formula unit, formation energy -104 kcal/mol

LiUO3
Space group R3c (No. 161), 30 atoms in the conventional cell
Cell: a = 5.408 Å, c = 14.956 Å
Li ×6 at 0.3333 0.6667 0.1383; neighbours 3 O at 1.93 Å
U ×6 at 0.0000 0.0000 0.2372; neighbours 6 O at 2.15 Å
O ×18 at 0.9763 0.6591 0.1570; neighbours 1 Li at 1.93 Å, 2 U at 2.15 Å
Volume 63.1 Å³ per formula unit, formation energy -367 kcal/mol

Sr4S3O
Space group Pm-3m (No. 221), 8 atoms in the conventional cell
Cell: a = 5.841 Å
Sr ×3 at 0.0000 0.0000 0.5000; neighbours 4 S at 2.92 Å, 2 O at 2.92 Å
Sr ×1 at 0.5000 0.5000 0.5000; neighbours 6 S at 2.92 Å
S ×3 at 0.5000 0.5000 0.0000; neighbours 6 Sr at 2.92 Å
O ×1 at 0.0000 0.0000 0.0000; neighbours 6 Sr at 2.92 Å
Volume 199.3 Å³ per formula unit, formation energy -455 kcal/mol